# Crystal structures (calculated, ±0.05 eV/atom)

### Mn4Si7
Space group Pcca (No. 54), 44 atoms in the conventional cell
Cell: a = 5.488 Å, b = 5.490 Å, c = 17.360 Å
Mn ×4 at 0.7500 0.5000 0.0288; neighbours 10 Si at 2.28–2.90 Å, 4 Mn at 2.92 Å
Mn ×4 at 0.7500 0.0000 0.5884; neighbours 10 Si at 2.29–3.24 Å, 4 Mn at 2.93–2.96 Å
Mn ×4 at 0.7500 0.0000 0.3474; neighbours 8 Si at 2.32–2.49 Å, 4 Mn at 2.96 Å
Mn ×4 at 0.2500 0.5000 0.2174; neighbours 8 Si at 2.36–2.41 Å, 4 Mn at 2.97 Å
Si ×8 at 0.4042 0.2859 0.8262; neighbours 5 Mn at 2.32–2.90 Å, 1 Si at 2.54 Å
Si ×8 at 0.5890 0.8288 0.4662; neighbours 5 Mn at 2.28–2.59 Å, 3 Si at 2.42–2.58 Å
Si ×8 at 0.9382 0.6565 0.3978; neighbours 5 Mn at 2.30–2.64 Å, 2 Si at 2.44–2.54 Å
Si ×4 at 0.5000 0.8465 0.7500; neighbours 6 Mn at 2.34–3.24 Å
Volume 130.8 Å³ per formula unit, formation energy -0.327 eV/atom

---

### Mn15Si26
Space group I-42d (No. 122), 164 atoms in the conventional cell
Cell: a = 5.478 Å, c = 65.067 Å
Mn ×8 at 0.5000 0.5000 0.4653; neighbours 8 Si at 2.29–2.53 Å, 4 Mn at 2.94–2.96 Å
Mn ×8 at 0.5000 0.5000 0.4011; neighbours 8 Si at 2.31–2.49 Å, 4 Mn at 2.95 Å
Mn ×8 at 0.5000 0.5000 0.3319; neighbours 10 Si at 2.28–3.23 Å, 4 Mn at 2.92–2.95 Å
Mn ×8 at 0.5000 0.5000 0.2673; neighbours 8 Si at 2.33–2.45 Å, 4 Mn at 2.96 Å
Mn ×8 at 0.0000 0.0000 0.6990; neighbours 10 Si at 2.28–3.03 Å, 4 Mn at 2.91–2.94 Å
Mn ×8 at 0.0000 0.0000 0.6336; neighbours 8 Si at 2.36–2.42 Å, 4 Mn at 2.96 Å
Mn ×8 at 0.0000 0.0000 0.5663; neighbours 10 Si at 2.28–2.87 Å, 4 Mn at 2.91 Å
Mn ×4 at 0.0000 0.0000 0.5000; neighbours 8 Si at 2.38–2.40 Å, 4 Mn at 2.96 Å
Si ×8 at 0.7500 0.6528 0.3750; neighbours 6 Mn at 2.34–3.23 Å
Si ×16 at 0.7886 0.8463 0.6044; neighbours 5 Mn at 2.31–2.87 Å, 1 Si at 2.53 Å
Si ×16 at 0.1570 0.6852 0.5853; neighbours 5 Mn at 2.29–2.60 Å, 3 Si at 2.44–2.66 Å
Si ×16 at 0.6687 0.6633 0.5670; neighbours 5 Mn at 2.28–2.59 Å, 3 Si at 2.43–2.57 Å
Si ×16 at 0.3245 0.8404 0.5489; neighbours 5 Mn at 2.28–2.58 Å, 3 Si at 2.43–2.60 Å
Si ×16 at 0.1526 0.2285 0.2606; neighbours 5 Mn at 2.32–3.03 Å, 1 Si at 2.60 Å
Si ×16 at 0.3034 0.8446 0.2803; neighbours 5 Mn at 2.30–2.71 Å, 2 Si at 2.47–2.60 Å
Volume 488.1 Å³ per formula unit, formation energy -0.328 eV/atom